Relaxed crystal structure (calculated, from a machine-learned potential, ±0.03 eV per atom)

### CdBi2GeO6
Space group P2_1/c (No. 14), 40 atoms in the conventional cell
Cell: a = 10.129 Å, b = 5.575 Å, c = 14.429 Å, β = 133.51 °
Cd ×4; neighbours 6 O at 2.20–2.57 Å
Ge ×4; neighbours 4 O at 1.74–1.77 Å
Bi ×4; neighbours 5 O at 2.15–2.58 Å
Bi ×4; neighbours 5 O at 2.10–2.43 Å
O ×4; neighbours 2 Bi at 2.15–2.18 Å, 2 Cd at 2.20–2.57 Å
O ×4; neighbours 1 Ge at 1.75 Å, 1 Cd at 2.26 Å, 1 Bi at 2.43 Å
O ×4; neighbours 1 Ge at 1.77 Å, 2 Bi at 2.15–2.42 Å
O ×4; neighbours 2 Bi at 2.10–2.20 Å, 2 Cd at 2.21–2.55 Å
O ×4; neighbours 1 Ge at 1.75 Å, 2 Bi at 2.29–2.33 Å
O ×4; neighbours 1 Ge at 1.74 Å, 1 Cd at 2.21 Å, 1 Bi at 2.58 Å
Volume 147.7 Å³ per formula unit, formation energy -15.02 eV per formula unit

---

Relaxed crystal structure (±0.05 eV/atom)

### La3Al11
Space group Immm (No. 71), 28 atoms in the conventional cell
Cell: a = 4.402 Å, b = 10.171 Å, c = 13.030 Å
La ×2 at 0.0000 0.0000 0.5000; neighbours 16 Al at 3.31–3.63 Å, 4 La at 4.14–4.40 Å
La ×4 at 0.5000 0.5000 0.6822; neighbours 16 Al at 3.23–3.76 Å, 4 La at 4.14–4.75 Å
Al ×2 at 0.0000 0.5000 0.5000; neighbours 4 Al at 2.93 Å, 4 La at 3.24 Å
Al ×4 at 0.5000 0.7159 0.5000; neighbours 6 Al at 2.66–2.85 Å, 4 La at 3.23–3.63 Å
Al ×8 at 0.0000 0.3694 0.1649; neighbours 5 Al at 2.66–2.74 Å, 5 La at 3.25–3.76 Å
Al ×8 at 0.0000 0.2731 0.3614; neighbours 6 Al at 2.66–2.93 Å, 4 La at 3.24–3.63 Å
Volume 291.7 Å³ per formula unit, formation energy -0.428 eV/atom